## Crystal structure (computed, ±0.7 kcal/mol per atom)

### Cs2PbClF6
Space group I4/mmm (No. 139), 20 atoms in the conventional cell
Cell: a = 7.025 Å, c = 9.090 Å
Cs ×4; neighbours 12 F at 3.40–3.52 Å, 4 Cl at 4.18 Å
Pb ×2; neighbours 6 F at 2.03–2.05 Å
Cl ×2; neighbours 8 Cs at 4.18 Å
F ×8; neighbours 1 Pb at 2.03 Å, 4 Cs at 3.40 Å
F ×4; neighbours 1 Pb at 2.05 Å, 4 Cs at 3.52 Å
Volume 224.3 Å³ per formula unit, formation energy -492 kcal/mol